## Crystal structures (calculated, machine-learned potential, ±5 kJ/mol per atom)

Li2CrO2
Space group C2/m (No. 12), 10 atoms in the conventional cell
Cell: a = 6.193 Å, b = 2.882 Å, c = 5.409 Å, β = 102.08 °
Li ×4; neighbours 4 O at 1.96 Å
Cr ×2; neighbours 4 O at 2.03 Å
O ×4; neighbours 4 Li at 1.96 Å, 2 Cr at 2.03 Å
Volume 47.2 Å³ per formula unit, formation energy -954 kJ/mol

CrBiO3
Space group R3c (No. 161), 30 atoms in the conventional cell
Cell: a = 5.503 Å, c = 13.454 Å
Cr ×6; neighbours 6 O at 1.97–2.00 Å
Bi ×6; neighbours 6 O at 2.32–2.45 Å
O ×18; neighbours 2 Cr at 1.97–2.00 Å, 2 Bi at 2.32–2.45 Å
Volume 58.8 Å³ per formula unit, formation energy -848 kJ/mol

Na4Li4MnFe3P4O16F4
Space group P2_1/c (No. 14), 72 atoms in the conventional cell
Cell: a = 6.288 Å, b = 10.978 Å, c = 12.982 Å, β = 118.50 °
Na ×4; neighbours 5 O at 2.23–2.71 Å, 2 F at 2.36–2.84 Å
Na ×4; neighbours 5 O at 2.25–2.71 Å, 2 F at 2.31–2.81 Å
Li ×4; neighbours 3 O at 1.97–2.05 Å, 1 F at 2.03 Å
Li ×4; neighbours 1 F at 1.81 Å, 3 O at 1.97–2.10 Å
Mn ×2; neighbours 4 O at 2.13 Å, 2 F at 2.16 Å
Fe ×2; neighbours 4 O at 2.06–2.11 Å, 2 F at 2.16 Å
Fe ×2; neighbours 4 O at 2.03–2.17 Å, 2 F at 2.11 Å
Fe ×2; neighbours 4 O at 2.04–2.14 Å, 2 F at 2.11 Å
P ×4; neighbours 4 O at 1.51–1.56 Å
P ×4; neighbours 4 O at 1.53–1.56 Å
O ×4; neighbours 1 P at 1.54 Å, 2 Fe at 2.14–2.17 Å
O ×4; neighbours 1 P at 1.56 Å, 1 Fe at 2.11 Å, 1 Mn at 2.13 Å, 2 Na at 2.71 Å
O ×4; neighbours 1 P at 1.53 Å, 1 Li at 1.97 Å, 2 Na at 2.27 Å
O ×4; neighbours 1 P at 1.56 Å, 1 Fe at 2.06 Å, 1 Li at 2.10 Å, 1 Na at 2.44 Å
O ×4; neighbours 1 P at 1.55 Å, 1 Li at 2.06 Å, 1 Mn at 2.13 Å, 1 Na at 2.42 Å
O ×4; neighbours 1 P at 1.54 Å, 1 Fe at 2.03 Å, 1 Li at 2.04 Å, 1 Na at 2.46 Å
O ×4; neighbours 1 P at 1.54 Å, 1 Fe at 2.04 Å, 1 Li at 2.05 Å, 1 Na at 2.44 Å
O ×4; neighbours 1 P at 1.51 Å, 1 Li at 1.97 Å, 2 Na at 2.23–2.25 Å
F ×4; neighbours 1 Li at 1.81 Å, 2 Fe at 2.11 Å, 2 Na at 2.81–2.84 Å
F ×4; neighbours 1 Li at 2.03 Å, 1 Fe at 2.16 Å, 1 Mn at 2.16 Å, 2 Na at 2.31–2.36 Å
Volume 393.8 Å³ per formula unit, formation energy -8882 kJ/mol

Ti2O
Space group P1 (No. 1), 102 atoms in the conventional cell
Cell: a = 10.877 Å, b = 11.228 Å, c = 11.249 Å, α = 91.28 °, β = 97.96 °, γ = 96.35 °
Ti: neighbours 0 to 5 O at 1.88–2.78 Å, 1 to 9 Ti at 2.52–2.90 Å
O: neighbours 4 to 6 Ti at 1.88–2.78 Å
Volume 39.7 Å³ per formula unit, formation energy -476 kJ/mol

Sr3Zn
Space group Pm-3m (No. 221), 4 atoms in the conventional cell
Cell: a = 5.477 Å
Sr ×3; neighbours 8 Sr at 3.87 Å, 4 Zn at 3.87 Å
Zn ×1; neighbours 12 Sr at 3.87 Å
Volume 164.3 Å³ per formula unit, formation energy 49 kJ/mol

LiCdO3
Space group C2 (No. 5), 10 atoms in the conventional cell
Cell: a = 5.331 Å, b = 5.330 Å, c = 3.980 Å, β = 90.65 °
Li ×2; neighbours 6 O at 1.99–2.03 Å
Cd ×2; neighbours 4 O at 2.26 Å
O ×4; neighbours 2 Li at 2.02 Å, 2 Cd at 2.26 Å
O ×2; neighbours 2 Li at 1.99 Å
Volume 56.5 Å³ per formula unit, formation energy -218 kJ/mol

Li7Co3Mn2O12
Space group P1 (No. 1), 24 atoms in the conventional cell
Cell: a = 4.856 Å, b = 5.699 Å, c = 7.497 Å, α = 78.00 °, β = 77.45 °, γ = 73.39 °
Li ×1; neighbours 6 O at 1.98–2.15 Å
Li ×1; neighbours 6 O at 1.98–2.11 Å
Li ×1; neighbours 6 O at 2.06–2.14 Å
Li ×1; neighbours 6 O at 2.02–2.19 Å
Li ×1; neighbours 6 O at 1.98–2.16 Å
Li ×1; neighbours 6 O at 2.04–2.15 Å
Li ×1; neighbours 6 O at 2.01–2.03 Å
Mn ×1; neighbours 6 O at 1.86–1.96 Å
Mn ×1; neighbours 6 O at 1.85–1.94 Å
Co ×1; neighbours 6 O at 1.91 Å
Co ×1; neighbours 6 O at 1.90–1.94 Å
Co ×1; neighbours 6 O at 1.90–1.92 Å
O ×1; neighbours 1 Mn at 1.86 Å, 1 Co at 1.91 Å, 4 Li at 1.98–2.08 Å
O ×1; neighbours 2 Co at 1.91 Å, 1 Mn at 1.96 Å, 3 Li at 2.09–2.15 Å
O ×1; neighbours 1 Mn at 1.85 Å, 1 Co at 1.92 Å, 4 Li at 2.03–2.14 Å
O ×1; neighbours 1 Mn at 1.90 Å, 1 Co at 1.90 Å, 4 Li at 1.98–2.07 Å
O ×1; neighbours 1 Mn at 1.91 Å, 2 Co at 1.93–1.94 Å, 3 Li at 2.07–2.11 Å
O ×1; neighbours 2 Co at 1.92 Å, 1 Mn at 1.94 Å, 3 Li at 2.08–2.16 Å
O ×1; neighbours 2 Co at 1.91 Å, 1 Mn at 1.96 Å, 3 Li at 2.06–2.10 Å
O ×1; neighbours 1 Mn at 1.91 Å, 2 Co at 1.92 Å, 3 Li at 2.09–2.15 Å
O ×1; neighbours 1 Mn at 1.89 Å, 1 Co at 1.90 Å, 4 Li at 2.01–2.06 Å
O ×1; neighbours 2 Co at 1.91 Å, 1 Mn at 1.94 Å, 3 Li at 2.10–2.19 Å
O ×1; neighbours 1 Mn at 1.86 Å, 1 Co at 1.90 Å, 4 Li at 1.98–2.12 Å
O ×1; neighbours 1 Mn at 1.86 Å, 1 Co at 1.93 Å, 4 Li at 2.00–2.09 Å
Volume 191.7 Å³ per formula unit, formation energy -4564 kJ/mol

Ni7Sn8
Space group P2/m (No. 10), 15 atoms in the conventional cell
Cell: a = 5.168 Å, b = 4.077 Å, c = 12.193 Å, β = 100.53 °
Ni ×2; neighbours 7 Sn at 2.60–2.85 Å, 3 Ni at 2.65–2.71 Å
Ni ×2; neighbours 7 Sn at 2.59–2.80 Å, 4 Ni at 2.65–2.98 Å
Ni ×1; neighbours 4 Ni at 2.58–2.86 Å, 6 Sn at 2.62 Å
Ni ×1; neighbours 6 Sn at 2.52–2.60 Å, 2 Ni at 2.71 Å
Ni ×1; neighbours 6 Sn at 2.52–2.58 Å, 4 Ni at 2.58–2.98 Å
Sn ×2; neighbours 5 Ni at 2.52–2.70 Å, 5 Sn at 3.05–3.29 Å
Sn ×2; neighbours 6 Ni at 2.52–2.68 Å, 5 Sn at 3.05–3.42 Å
Sn ×2; neighbours 7 Ni at 2.58–2.85 Å, 5 Sn at 3.15–3.42 Å
Sn ×2; neighbours 5 Ni at 2.60–2.80 Å, 5 Sn at 2.90–3.29 Å
Volume 252.5 Å³ per formula unit, formation energy -435 kJ/mol